Crystal structures (calculated, machine-learned potential, ±0.03 eV per atom)

Co6OF11
Space group Amm2 (No. 38), 36 atoms in the conventional cell
Cell: a = 3.142 Å, b = 6.624 Å, c = 19.555 Å
Co ×2 at 0.5000 0.5000 0.4990; neighbours 6 F at 2.02–2.03 Å
Co ×2 at 0.0000 0.5000 0.0079; neighbours 1 O at 1.74 Å, 5 F at 2.02–2.05 Å
Co ×2 at 0.5000 0.0000 0.3374; neighbours 6 F at 2.01–2.05 Å
Co ×2 at 0.0000 0.0000 0.1685; neighbours 6 F at 2.01–2.03 Å
Co ×2 at 0.0000 0.5000 0.3306; neighbours 6 F at 1.98–2.04 Å
Co ×2 at 0.5000 0.5000 0.1593; neighbours 2 O at 1.99 Å, 4 F at 2.03–2.09 Å
O ×2 at 0.0000 0.5000 0.0970; neighbours 3 Co at 1.74–1.99 Å
F ×4 at 0.5000 0.8046 0.4968; neighbours 3 Co at 2.02–2.05 Å
F ×4 at 0.5000 0.6973 0.3337; neighbours 3 Co at 2.01–2.04 Å
F ×2 at 0.0000 0.0000 0.4048; neighbours 3 Co at 2.02–2.05 Å
F ×2 at 0.0000 0.0000 0.2713; neighbours 3 Co at 2.01–2.03 Å
F ×2 at 0.0000 0.5000 0.4333; neighbours 3 Co at 2.01–2.03 Å
F ×4 at 0.5000 0.1947 0.1679; neighbours 3 Co at 2.03 Å
F ×2 at 0.0000 0.0000 0.0651; neighbours 3 Co at 2.02 Å
F ×2 at 0.0000 0.5000 0.2294; neighbours 3 Co at 1.98–2.09 Å
Volume 203.5 Å³ per formula unit, formation energy -39.39 eV per formula unit

Co3O5F
Space group P2/m (No. 10), 18 atoms in the conventional cell
Cell: a = 4.404 Å, b = 2.832 Å, c = 12.574 Å, β = 91.69 °
Co ×1 at 0.0000 0.0000 0.0000; neighbours 6 O at 1.85 Å
Co ×2 at 0.9839 0.0000 0.3395; neighbours 4 O at 1.82 Å, 2 F at 1.93 Å
Co ×2 at 0.5239 0.5000 0.1593; neighbours 5 O at 1.80–1.85 Å, 1 F at 2.03 Å
Co ×1 at 0.5000 0.5000 0.5000; neighbours 6 O at 1.85 Å
O ×2 at 0.1480 0.5000 0.9221; neighbours 3 Co at 1.80–1.85 Å
O ×2 at 0.1728 0.5000 0.5891; neighbours 3 Co at 1.82–1.85 Å
O ×2 at 0.3283 0.0000 0.7602; neighbours 3 Co at 1.83–1.85 Å
O ×2 at 0.3437 0.0000 0.0882; neighbours 3 Co at 1.84 Å
O ×2 at 0.3274 0.0000 0.4253; neighbours 3 Co at 1.83–1.85 Å
F ×2 at 0.1734 0.5000 0.2602; neighbours 3 Co at 1.93–2.03 Å
Volume 78.4 Å³ per formula unit, formation energy -10.41 eV per formula unit

Co2O3F
Space group Cmcm (No. 63), 48 atoms in the conventional cell
Cell: a = 5.981 Å, b = 6.246 Å, c = 11.548 Å
Co ×8 at 0.0000 0.9757 0.1259; neighbours 5 O at 1.81–1.87 Å, 1 F at 1.93 Å
Co ×4 at 0.5000 0.0000 0.0000; neighbours 4 O at 1.82–1.86 Å, 2 F at 2.02 Å
Co ×4 at 0.0000 0.5048 0.2500; neighbours 4 O at 1.82 Å, 2 F at 1.94 Å
O ×8 at 0.0000 0.3141 0.6262; neighbours 3 Co at 1.81–1.86 Å
O ×8 at 0.8048 0.0000 0.0000; neighbours 3 Co at 1.82–1.87 Å
O ×8 at 0.8037 0.9833 0.2500; neighbours 3 Co at 1.82–1.85 Å
F ×8 at 0.0000 0.2853 0.1312; neighbours 3 Co at 1.93–2.02 Å
Volume 53.9 Å³ per formula unit, formation energy -7.43 eV per formula unit

Co6O7F5
Space group P1 (No. 1), 18 atoms in the conventional cell
Cell: a = 4.445 Å, b = 5.321 Å, c = 7.359 Å, α = 86.62 °, β = 88.00 °, γ = 87.33 °
Co ×1 at 0.5173 0.5020 0.0089; neighbours 4 O at 1.79–1.92 Å, 2 F at 1.95 Å
Co ×1 at 0.4889 0.1680 0.3349; neighbours 4 O at 1.85–1.90 Å, 2 F at 1.98 Å
Co ×1 at 0.5273 0.8406 0.6611; neighbours 4 O at 1.81–1.93 Å, 2 F at 1.96–1.99 Å
Co ×1 at 0.9975 0.3241 0.6725; neighbours 3 O at 1.83–1.90 Å, 3 F at 1.96–2.04 Å
Co ×1 at 0.9913 0.6637 0.3252; neighbours 3 O at 1.83–1.91 Å, 3 F at 1.94–2.06 Å
Co ×1 at 0.9440 0.9908 0.9934; neighbours 3 O at 1.83–1.86 Å, 3 F at 2.02–2.14 Å
O ×1 at 0.7999 0.0297 0.7611; neighbours 3 Co at 1.81–1.90 Å
O ×1 at 0.7913 0.6943 0.0987; neighbours 3 Co at 1.79–1.91 Å
O ×1 at 0.7067 0.5343 0.7704; neighbours 3 Co at 1.83–1.93 Å
O ×1 at 0.6894 0.2137 0.1104; neighbours 3 Co at 1.81–1.86 Å
O ×1 at 0.6986 0.8718 0.4302; neighbours 3 Co at 1.84–1.90 Å
O ×1 at 0.3089 0.1288 0.5654; neighbours 3 Co at 1.85–1.89 Å
O ×1 at 0.3036 0.4681 0.2348; neighbours 3 Co at 1.83–1.89 Å
F ×1 at 0.8047 0.3669 0.4367; neighbours 3 Co at 1.94–1.99 Å
F ×1 at 0.3143 0.8019 0.8976; neighbours 3 Co at 1.95–2.02 Å
F ×1 at 0.1939 0.9647 0.2208; neighbours 3 Co at 1.98–2.04 Å
F ×1 at 0.2140 0.3007 0.9087; neighbours 3 Co at 1.95–2.14 Å
F ×1 at 0.2084 0.6360 0.5692; neighbours 3 Co at 1.99–2.06 Å
Volume 173.5 Å³ per formula unit, formation energy -25.58 eV per formula unit